Crystal structures (calculated, from a machine-learned potential, ±0.03 eV per atom)

### K2MgGd2Mo4O16
Space group P1 (No. 1), 25 atoms in the conventional cell
Cell: a = 7.507 Å, b = 7.561 Å, c = 7.598 Å, α = 91.65 °, β = 117.75 °, γ = 117.94 °
K ×1 at 0.2537 0.2304 0.7715; neighbours 10 O at 2.72–3.29 Å
K ×1 at 0.7445 0.7430 0.2639; neighbours 10 O at 2.50–3.53 Å
Gd ×1 at 0.2455 0.7621 0.2409; neighbours 8 O at 2.29–2.64 Å
Gd ×1 at 0.7470 0.2532 0.7398; neighbours 8 O at 2.28–2.46 Å
Mg ×1 at 0.7863 0.0023 0.0220; neighbours 5 O at 2.02–2.25 Å
Mo ×1 at 0.3002 0.3040 0.2797; neighbours 6 O at 1.78–2.32 Å
Mo ×1 at 0.7137 0.7016 0.7213; neighbours 6 O at 1.83–2.20 Å
Mo ×1 at 0.2068 0.7230 0.7049; neighbours 6 O at 1.77–2.30 Å
Mo ×1 at 0.7902 0.2788 0.2982; neighbours 6 O at 1.85–2.22 Å
O ×1 at 0.9865 0.1775 0.3308; neighbours 2 Mo at 1.88–2.32 Å, 1 Mg at 2.05 Å, 2 K at 2.79–2.88 Å
O ×1 at 0.9739 0.7703 0.6415; neighbours 2 Mo at 1.80–2.15 Å, 2 K at 2.50–2.92 Å
O ×1 at 0.5308 0.6910 0.8351; neighbours 2 Mo at 1.91–2.30 Å, 1 Mg at 2.07 Å, 2 K at 2.79–2.98 Å
O ×1 at 0.5195 0.3557 0.2208; neighbours 2 Mo at 1.78–2.20 Å, 2 K at 2.52–2.87 Å
O ×1 at 0.3709 0.9178 0.6120; neighbours 1 Mo at 1.83 Å, 2 Gd at 2.44–2.55 Å, 1 K at 3.26 Å
O ×1 at 0.6118 0.0862 0.3854; neighbours 1 Mo at 1.85 Å, 2 Gd at 2.34–2.44 Å, 1 K at 3.42 Å
O ×1 at 0.1196 0.3784 0.0796; neighbours 1 Mo at 1.82 Å, 2 Gd at 2.46–2.64 Å, 1 K at 3.29 Å
O ×1 at 0.8798 0.6094 0.9129; neighbours 1 Mo at 1.83 Å, 2 Gd at 2.36–2.46 Å, 1 K at 3.53 Å
O ×1 at 0.4820 0.6387 0.4306; neighbours 2 Mo at 1.93–2.17 Å, 1 Gd at 2.31 Å, 1 K at 2.65 Å
O ×1 at 0.4892 0.3569 0.5698; neighbours 2 Mo at 1.88–2.20 Å, 1 Gd at 2.28 Å, 1 K at 2.72 Å
O ×1 at 0.9990 0.5664 0.3499; neighbours 2 Mo at 1.88–2.30 Å, 1 Gd at 2.29 Å, 1 K at 2.67 Å
O ×1 at 0.0159 0.4297 0.6432; neighbours 2 Mo at 1.88–2.22 Å, 1 Gd at 2.30 Å, 1 K at 2.72 Å
O ×1 at 0.1347 0.0183 0.1895; neighbours 1 Mo at 1.81 Å, 1 Mg at 2.25 Å, 1 Gd at 2.42 Å, 1 K at 3.02 Å
O ×1 at 0.8396 0.9918 0.7858; neighbours 1 Mo at 1.87 Å, 1 Mg at 2.02 Å, 1 Gd at 2.37 Å, 1 K at 2.83 Å
O ×1 at 0.3414 0.7979 0.9801; neighbours 1 Mo at 1.77 Å, 1 Gd at 2.39 Å, 1 K at 3.02 Å
O ×1 at 0.6646 0.1947 0.0087; neighbours 1 Mo at 1.89 Å, 1 Mg at 2.03 Å, 1 Gd at 2.39 Å, 1 K at 2.91 Å
Volume 319.9 Å³ per formula unit, formation energy -61.57 eV per formula unit

---

### KSrGdMnO6
Space group Cm (No. 8), 20 atoms in the conventional cell
Cell: a = 9.984 Å, b = 5.651 Å, c = 5.792 Å, β = 124.86 °
K ×2 at 0.7482 0.5000 0.7544; neighbours 12 O at 2.79–3.01 Å
Sr ×2 at 0.2531 0.5000 0.2585; neighbours 12 O at 2.55–3.25 Å
Gd ×2 at 0.4979 0.5000 0.0004; neighbours 6 O at 2.20–2.28 Å
Mn ×2 at 0.4979 0.0000 0.5239; neighbours 6 O at 1.74–1.93 Å
O ×2 at 0.7315 0.0000 0.7977; neighbours 1 Mn at 1.93 Å, 1 Gd at 2.21 Å, 2 Sr at 2.55–3.25 Å, 2 K at 2.85 Å
O ×2 at 0.2667 0.0000 0.2538; neighbours 1 Mn at 1.91 Å, 1 Gd at 2.20 Å, 2 K at 2.79–3.01 Å, 2 Sr at 2.83 Å
O ×4 at 0.5228 0.8111 0.2727; neighbours 1 Mn at 1.93 Å, 1 Gd at 2.28 Å, 2 Sr at 2.58–3.18 Å, 2 K at 2.87–2.96 Å
O ×4 at 0.4796 0.2483 0.6829; neighbours 1 Mn at 1.74 Å, 1 Gd at 2.25 Å, 2 Sr at 2.61–3.18 Å, 2 K at 2.85–2.93 Å
Volume 134.1 Å³ per formula unit, formation energy -22.74 eV per formula unit

---

### KNaGdNbO5
Space group P4/nmm (No. 129), 18 atoms in the conventional cell, origin choice 2
Cell: a = 5.636 Å, c = 8.184 Å
K ×2 at 0.2500 0.7500 0.0000; neighbours 12 O at 2.83–3.38 Å
Na ×2 at 0.7500 0.7500 0.2410; neighbours 5 O at 2.26 Å
Gd ×2 at 0.7500 0.2500 0.5000; neighbours 8 O at 2.42 Å
Nb ×2 at 0.2500 0.2500 0.2608; neighbours 5 O at 1.84–1.95 Å
O ×2 at 0.7500 0.7500 0.9635; neighbours 1 Nb at 1.84 Å, 1 Na at 2.27 Å, 4 K at 2.83 Å
O ×8 at 0.9825 0.9825 0.6670; neighbours 1 Nb at 1.95 Å, 1 Na at 2.26 Å, 2 Gd at 2.42 Å, 2 K at 3.38 Å
Volume 130.0 Å³ per formula unit, formation energy -26.37 eV per formula unit

---

### KGdNb4O12
Space group Pm (No. 6), 18 atoms in the conventional cell
Cell: a = 5.522 Å, b = 7.724 Å, c = 5.629 Å, β = 90.38 °
K ×1 at 0.9949 0.0000 0.9920; neighbours 12 O at 2.55–3.25 Å
Gd ×1 at 0.5010 0.5000 0.5537; neighbours 11 O at 2.28–3.23 Å
Nb ×2 at 0.5017 0.7502 0.0313; neighbours 6 O at 1.83–2.18 Å
Nb ×2 at 0.9937 0.2482 0.5201; neighbours 6 O at 1.86–2.16 Å
O ×2 at 0.7751 0.7608 0.2161; neighbours 2 Nb at 1.83–2.09 Å, 1 K at 2.55 Å, 1 Gd at 3.16 Å
O ×2 at 0.2356 0.7149 0.7514; neighbours 2 Nb at 1.88–2.16 Å, 1 Gd at 2.48 Å, 1 K at 2.91 Å
O ×2 at 0.7195 0.7639 0.7106; neighbours 2 Nb at 1.86–2.18 Å, 1 Gd at 2.52 Å, 1 K at 2.85 Å
O ×2 at 0.2890 0.7007 0.2801; neighbours 2 Nb at 1.87–2.16 Å, 1 Gd at 2.47 Å, 1 K at 3.25 Å
O ×1 at 0.5457 0.5000 0.9573; neighbours 2 Nb at 1.99 Å, 1 Gd at 2.28 Å
O ×1 at 0.4576 0.0000 0.9996; neighbours 2 Nb at 1.95 Å, 2 K at 2.56–2.97 Å
O ×1 at 0.9201 0.5000 0.4837; neighbours 2 Nb at 2.00 Å, 2 Gd at 2.35–3.23 Å
O ×1 at 0.0398 0.0000 0.4827; neighbours 2 Nb at 1.95 Å, 2 K at 2.77–2.88 Å
Volume 240.1 Å³ per formula unit, formation energy -52.90 eV per formula unit

---

### K2GdNb5O15
Space group P1 (No. 1), 46 atoms in the conventional cell
Cell: a = 3.911 Å, b = 12.499 Å, c = 12.573 Å, α = 89.63 °, β = 89.82 °, γ = 89.95 °
K ×1 at 0.5098 0.1599 0.3181; neighbours 12 O at 2.77–3.36 Å
K ×1 at 0.5116 0.8200 0.6611; neighbours 12 O at 2.76–3.53 Å
K ×1 at 0.4807 0.3325 0.8227; neighbours 14 O at 2.79–3.49 Å
K ×1 at 0.4794 0.6756 0.1657; neighbours 14 O at 2.77–3.50 Å
Gd ×1 at 0.4674 0.9994 0.9919; neighbours 12 O at 2.35–2.97 Å
Gd ×1 at 0.4949 0.5030 0.4865; neighbours 12 O at 2.39–3.10 Å
Nb ×1 at 0.0514 0.9928 0.4927; neighbours 6 O at 1.82–2.12 Å
Nb ×1 at 0.9438 0.5056 0.9985; neighbours 6 O at 1.80–2.12 Å
Nb ×1 at 0.9880 0.0740 0.7802; neighbours 6 O at 1.82–2.15 Å
Nb ×1 at 0.9770 0.9244 0.2034; neighbours 6 O at 1.85–2.07 Å
Nb ×1 at 0.9920 0.7852 0.9161; neighbours 6 O at 1.85–2.16 Å
Nb ×1 at 0.0046 0.4198 0.2817; neighbours 6 O at 1.83–2.17 Å
Nb ×1 at 0.9850 0.2139 0.0674; neighbours 6 O at 1.87–2.11 Å
Nb ×1 at 0.0246 0.5666 0.7062; neighbours 6 O at 1.86–2.17 Å
Nb ×1 at 0.9855 0.7113 0.4173; neighbours 6 O at 1.88–2.13 Å
Nb ×1 at 0.9749 0.2842 0.5708; neighbours 6 O at 1.84–2.10 Å
O ×1 at 0.4997 0.0702 0.8118; neighbours 2 Nb at 1.95–2.04 Å, 1 Gd at 2.43 Å, 1 K at 3.28 Å
O ×1 at 0.5052 0.9288 0.1982; neighbours 2 Nb at 1.85–2.07 Å, 1 Gd at 2.74 Å, 2 K at 3.19–3.27 Å
O ×1 at 0.5007 0.8152 0.9239; neighbours 2 Nb at 1.96–2.03 Å, 1 Gd at 2.46 Å, 2 K at 3.30–3.50 Å
O ×1 at 0.5060 0.4223 0.3147; neighbours 2 Nb at 1.99 Å, 1 Gd at 2.39 Å, 1 K at 3.28 Å
O ×1 at 0.5075 0.1928 0.0793; neighbours 2 Nb at 1.89–2.07 Å, 1 Gd at 2.67 Å, 1 K at 3.03 Å
O ×1 at 0.5037 0.5813 0.6955; neighbours 2 Nb at 1.89–2.05 Å, 1 Gd at 2.81 Å, 2 K at 3.01–3.49 Å
O ×1 at 0.5016 0.6912 0.4326; neighbours 2 Nb at 1.92–2.04 Å, 1 Gd at 2.44 Å, 2 K at 3.30–3.36 Å
O ×1 at 0.4995 0.3100 0.5730; neighbours 2 Nb at 1.89–2.08 Å, 1 Gd at 2.64 Å, 1 K at 3.15 Å
O ×1 at 0.0042 0.7208 0.7837; neighbours 2 Nb at 1.85–2.17 Å, 2 K at 2.76–2.79 Å
O ×1 at 0.0097 0.2833 0.2197; neighbours 2 Nb at 1.88–2.11 Å, 2 K at 2.77 Å
O ×1 at 1.0000 0.7838 0.2863; neighbours 2 Nb at 1.88–2.04 Å, 2 K at 2.77–2.88 Å
O ×1 at 0.9978 0.2115 0.7141; neighbours 2 Nb at 1.90–2.01 Å, 2 K at 2.79–2.87 Å
O ×1 at 0.5131 0.9997 0.5055; neighbours 2 Nb at 1.82–2.11 Å, 2 K at 2.97–3.08 Å
O ×1 at 0.4847 0.5068 0.0089; neighbours 2 Nb at 1.80–2.12 Å, 2 K at 2.90–3.21 Å
O ×1 at 0.0191 0.1442 0.9354; neighbours 2 Nb at 1.88–2.15 Å, 2 Gd at 2.62–2.90 Å, 2 K at 3.28–3.46 Å
O ×1 at 0.0249 0.8587 0.0704; neighbours 2 Nb at 1.88–2.16 Å, 2 Gd at 2.65–2.97 Å, 2 K at 3.13–3.34 Å
O ×1 at 0.9955 0.9478 0.8887; neighbours 2 Nb at 2.06–2.08 Å, 2 Gd at 2.35–2.52 Å
O ×1 at 0.0035 0.3869 0.4510; neighbours 2 Nb at 1.98–2.17 Å, 2 Gd at 2.45–2.50 Å
O ×1 at 0.0165 0.0594 0.1263; neighbours 2 Nb at 1.95–2.07 Å, 2 Gd at 2.55–2.84 Å, 2 K at 3.34–3.36 Å
O ×1 at 0.9975 0.6143 0.5571; neighbours 2 Nb at 1.97–2.13 Å, 2 Gd at 2.55–2.57 Å, 2 K at 3.46–3.53 Å
O ×1 at 0.0136 0.5670 0.3613; neighbours 2 Nb at 1.94–2.10 Å, 2 Gd at 2.58–2.68 Å, 2 K at 3.34–3.50 Å
O ×1 at 0.0097 0.4269 0.6577; neighbours 2 Nb at 1.86–2.10 Å, 2 K at 3.01–3.15 Å, 2 Gd at 3.02–3.10 Å
O ×1 at 0.0042 0.9919 0.6611; neighbours 2 Nb at 1.82–2.12 Å, 2 K at 2.89–2.92 Å
O ×1 at 0.0154 0.0012 0.3445; neighbours 2 Nb at 1.87–2.03 Å, 2 K at 2.79–2.82 Å
O ×1 at 0.9945 0.6629 0.0038; neighbours 2 Nb at 1.88–1.98 Å, 2 K at 2.79–2.86 Å
O ×1 at 0.9983 0.5026 0.1615; neighbours 2 Nb at 1.83–2.06 Å, 2 K at 2.87–2.97 Å
O ×1 at 0.0018 0.3486 0.0024; neighbours 2 Nb at 1.87–1.98 Å, 2 K at 2.94–3.06 Å
O ×1 at 0.9906 0.5052 0.8496; neighbours 2 Nb at 1.88–1.96 Å, 2 K at 2.91–2.96 Å
O ×1 at 0.0095 0.8387 0.5048; neighbours 2 Nb at 1.94 Å, 2 K at 2.77–2.79 Å
O ×1 at 0.0014 0.1577 0.4967; neighbours 2 Nb at 1.84–2.07 Å, 2 K at 2.96–3.00 Å
Volume 307.3 Å³ per formula unit, formation energy -67.83 eV per formula unit

---

### KGdO3
Space group Pm-3m (No. 221), 5 atoms in the conventional cell
Cell: a = 4.468 Å
K ×1 at 0.0000 0.0000 0.0000; neighbours 12 O at 3.16 Å
Gd ×1 at 0.5000 0.5000 0.5000; neighbours 6 O at 2.23 Å
O ×3 at 0.5000 0.5000 0.0000; neighbours 2 Gd at 2.23 Å, 4 K at 3.16 Å
Volume 89.2 Å³ per formula unit, formation energy -9.60 eV per formula unit

---

Crystal structures (±3 kJ/mol per atom)

KGdO2
Space group R-3m (No. 166), 12 atoms in the conventional cell
Cell: a = 3.506 Å, c = 18.520 Å
K ×3 at 0.0000 0.0000 0.0000; neighbours 6 O at 2.79 Å
Gd ×3 at 0.3333 0.6667 0.1667; neighbours 6 O at 2.34 Å
O ×6 at 0.6667 0.3333 0.1037; neighbours 3 Gd at 2.34 Å, 3 K at 2.79 Å
Volume 65.7 Å³ per formula unit, formation energy -1156 kJ/mol
Same arrangement of atoms: RbNdO2, LiCoF2, RbLaO2, CsLaS2

KGdP4O12
Space group P2_1 (No. 4), 36 atoms in the conventional cell
Cell: a = 7.212 Å, b = 8.310 Å, c = 7.884 Å, β = 91.82 °
K ×2 at 0.7696 0.4401 0.2207; neighbours 8 O at 2.74–3.11 Å
Gd ×2 at 0.7357 0.7521 0.7429; neighbours 8 O at 2.31–2.44 Å
P ×2 at 0.0634 0.8758 0.4020; neighbours 4 O at 1.48–1.59 Å
P ×2 at 0.1187 0.5065 0.9004; neighbours 4 O at 1.48–1.60 Å
P ×2 at 0.3993 0.6702 0.4002; neighbours 4 O at 1.48–1.60 Å
P ×2 at 0.5000 0.9014 0.1197; neighbours 4 O at 1.48–1.59 Å
O ×2 at 0.5321 0.1991 0.4228; neighbours 1 P at 1.48 Å, 1 Gd at 2.34 Å, 1 K at 3.11 Å
O ×2 at 0.3277 0.5162 0.8441; neighbours 2 P at 1.59 Å
O ×2 at 0.1867 0.7185 0.3826; neighbours 2 P at 1.59 Å
O ×2 at 0.3301 0.0024 0.1132; neighbours 1 P at 1.48 Å, 1 Gd at 2.42 Å, 1 K at 2.76 Å
O ×2 at 0.0389 0.3666 0.7796; neighbours 2 P at 1.59 Å
O ×2 at 0.5326 0.7993 0.9689; neighbours 1 P at 1.49 Å, 1 Gd at 2.37 Å, 1 K at 2.85 Å
O ×2 at 0.4162 0.5081 0.3244; neighbours 1 P at 1.48 Å, 1 Gd at 2.44 Å, 1 K at 2.76 Å
O ×2 at 0.1111 0.4504 0.0783; neighbours 1 P at 1.48 Å, 1 Gd at 2.41 Å, 1 K at 2.74 Å
O ×2 at 0.9269 0.8474 0.5358; neighbours 1 P at 1.48 Å, 1 Gd at 2.31 Å, 1 K at 2.97 Å
O ×2 at 0.4909 0.2958 0.7129; neighbours 2 P at 1.58 Å
O ×2 at 0.9692 0.1615 0.1485; neighbours 1 P at 1.48 Å, 1 Gd at 2.39 Å, 1 K at 2.79 Å
O ×2 at 0.1820 0.0202 0.4266; neighbours 1 P at 1.48 Å, 1 Gd at 2.43 Å, 1 K at 2.87 Å
Volume 236.1 Å³ per formula unit, formation energy -4825 kJ/mol

KPdGdO3
Space group C2/m (No. 12), 24 atoms in the conventional cell
Cell: a = 12.964 Å, b = 3.899 Å, c = 7.266 Å, β = 104.42 °
K ×4 at 0.3564 0.0000 0.9370; neighbours 7 O at 2.61–2.91 Å
Gd ×4 at 0.3502 0.0000 0.4236; neighbours 7 O at 2.26–2.52 Å
Pd ×4 at 0.0070 0.0000 0.2768; neighbours 4 O at 1.96–2.06 Å
O ×4 at 0.1705 0.0000 0.3692; neighbours 1 Pd at 2.06 Å, 3 Gd at 2.26–2.52 Å, 2 K at 2.91 Å
O ×4 at 0.1531 0.0000 0.7725; neighbours 1 Pd at 2.02 Å, 2 Gd at 2.41 Å, 3 K at 2.61–2.90 Å
O ×4 at 0.0060 0.5000 0.3089; neighbours 2 Pd at 1.96 Å, 2 Gd at 2.33–2.37 Å, 2 K at 2.82–2.91 Å
Volume 88.9 Å³ per formula unit, formation energy -1286 kJ/mol

K3GdSi2O7
Space group P6_3/mcm (No. 193), 78 atoms in the conventional cell
Cell: a = 9.895 Å, c = 14.393 Å
K ×12 at 0.0000 0.6689 0.4103; neighbours 9 O at 2.76–3.48 Å
K ×4 at 0.3333 0.6667 0.7500; neighbours 9 O at 2.91–3.01 Å
K ×2 at 0.0000 0.0000 0.0000; neighbours 6 O at 2.74 Å
Gd ×4 at 0.3333 0.6667 0.5000; neighbours 6 O at 2.27 Å
Gd ×2 at 0.0000 0.0000 0.7500; neighbours 6 O at 2.31 Å
Si ×12 at 0.6590 0.0000 0.8567; neighbours 4 O at 1.62–1.66 Å
O ×24 at 0.8453 0.3214 0.0929; neighbours 1 Si at 1.62 Å, 1 Gd at 2.27 Å, 4 K at 2.76–3.02 Å
O ×12 at 0.0000 0.1776 0.1461; neighbours 1 Si at 1.62 Å, 1 Gd at 2.31 Å, 3 K at 2.74–2.95 Å
O ×6 at 0.5948 0.5948 0.2500; neighbours 2 Si at 1.66 Å, 4 K at 3.01–3.48 Å
Volume 203.4 Å³ per formula unit, formation energy -3792 kJ/mol
Same arrangement of atoms: K3ErSi2O7, K3TmSi2O7, K3HoSi2O7, K3TbSi2O7

KGdSnWO6
Space group P4_2/mmc (No. 131), 20 atoms in the conventional cell
Cell: a = 5.880 Å, c = 8.288 Å
K ×2 at 0.0000 0.0000 0.2500; neighbours 12 O at 2.94–2.98 Å
Gd ×2 at 0.5000 0.0000 0.5000; neighbours 6 O at 2.24 Å
Sn ×2 at 0.5000 0.5000 0.7500; neighbours 8 O at 2.90 Å
W ×2 at 0.5000 0.0000 0.0000; neighbours 6 O at 1.91 Å
O ×8 at 0.2767 0.7626 0.0000; neighbours 1 W at 1.92 Å, 1 Gd at 2.24 Å, 2 Sn at 2.90 Å, 2 K at 2.98 Å
O ×4 at 0.5000 0.0000 0.7701; neighbours 1 W at 1.91 Å, 1 Gd at 2.24 Å, 2 K at 2.94 Å
Volume 143.3 Å³ per formula unit, formation energy -2297 kJ/mol
Same arrangement of atoms: KSmSnWO6

KGdSnWO6
Space group R3m (No. 160), 30 atoms in the conventional cell
Cell: a = 6.045 Å, c = 14.108 Å
K ×3 at 0.3333 0.6667 0.9101; neighbours 12 O at 2.80–3.08 Å
Gd ×3 at 0.3333 0.6667 0.6588; neighbours 6 O at 2.21–2.39 Å
Sn ×3 at 0.3333 0.6667 0.3706; neighbours 3 O at 2.15 Å
W ×3 at 0.3333 0.6667 0.1574; neighbours 6 O at 1.82–2.08 Å
O ×9 at 0.0503 0.5251 0.2605; neighbours 1 W at 2.08 Å, 1 Sn at 2.15 Å, 1 Gd at 2.21 Å, 2 K at 3.04 Å
O ×9 at 0.6395 0.8197 0.0965; neighbours 1 W at 1.82 Å, 1 Gd at 2.39 Å, 2 K at 2.80–3.08 Å
Volume 148.8 Å³ per formula unit, formation energy -2419 kJ/mol
Same arrangement of atoms: KSmSnWO6, KCeSnWO6, KNdSnWO6, KEuSnWO6